## Relaxed crystal structures (computed, machine-learned potential, ±0.03 eV per atom)

### MnSe
Space group F-43m (No. 216), 8 atoms in the conventional cell
Cell: a = 5.893 Å
Mn ×4 at 0.5000 0.0000 0.5000
Se ×4 at 0.2500 0.2500 0.7500
Volume 51.2 Å³ per formula unit, formation energy -1.90 eV per formula unit
Same arrangement of atoms: HfN, CuBr, CdS, CuCl

### MnSe
Space group P6_3mc (No. 186), 4 atoms in the conventional cell
Cell: a = 4.182 Å, c = 6.772 Å
Mn ×2 at 0.6667 0.3333 0.4992
Se ×2 at 0.6667 0.3333 0.8768
Volume 51.3 Å³ per formula unit, formation energy -1.90 eV per formula unit
Same arrangement of atoms: HgN, AgI, InN, BBi

### Mn3Si2Se6
Space group P-31c (No. 163), 22 atoms in the conventional cell
Cell: a = 6.483 Å, c = 13.583 Å
Mn ×4 at 0.6667 0.3333 0.4954
Mn ×2 at 0.6667 0.3333 0.7500
Si ×4 at 0.0000 0.0000 0.5843
Se ×12 at 0.3403 0.3371 0.6265
Volume 247.2 Å³ per formula unit, formation energy -8.44 eV per formula unit

### Mn2SiSe4
Space group Pnma (No. 62), 28 atoms in the conventional cell
Cell: a = 13.290 Å, b = 7.765 Å, c = 6.227 Å
Mn ×4 at 0.2691 0.2500 0.4922
Mn ×4 at 0.0000 0.0000 0.5000
Si ×4 at 0.5893 0.2500 0.5940
Se ×4 at 0.0925 0.2500 0.2665
Se ×4 at 0.9319 0.2500 0.7582
Se ×8 at 0.1680 0.4793 0.7490
Volume 160.6 Å³ per formula unit, formation energy -5.66 eV per formula unit